# Crystal structures (computed, ±0.05 eV/atom)

### Ce4Y11S22
Space group C2/m (No. 12), 74 atoms in the conventional cell
Cell: a = 39.042 Å, b = 3.943 Å, c = 11.333 Å, β = 91.91 °
Ce ×4 at 0.1046 0.0000 0.0104; neighbours 8 S at 2.90–3.05 Å
Ce ×4 at 0.3678 0.0000 0.3495; neighbours 8 S at 2.90–3.27 Å
Y ×4 at 0.2979 0.5000 0.0590; neighbours 7 S at 2.70–2.87 Å
Y ×4 at 0.4615 0.0000 0.2707; neighbours 6 S at 2.64–2.77 Å
Y ×4 at 0.1583 0.5000 0.3005; neighbours 6 S at 2.65–2.78 Å
Y ×4 at 0.2645 0.0000 0.3519; neighbours 6 S at 2.65–2.75 Å
Y ×4 at 0.0703 0.0000 0.3584; neighbours 6 S at 2.66–2.76 Å
Y ×2 at 0.0000 0.0000 0.0000; neighbours 6 S at 2.73 Å
S ×4 at 0.0879 0.0000 0.7542; neighbours 2 Y at 2.77 Å, 3 Ce at 2.90–2.95 Å
S ×4 at 0.1882 0.0000 0.6906; neighbours 3 Y at 2.75–2.87 Å, 2 Ce at 2.97 Å
S ×4 at 0.2796 0.0000 0.5911; neighbours 4 Y at 2.68–2.75 Å
S ×4 at 0.4419 0.0000 0.4916; neighbours 3 Y at 2.64–2.66 Å, 1 Ce at 3.27 Å
S ×4 at 0.1357 0.0000 0.4528; neighbours 3 Y at 2.73–2.78 Å, 2 Ce at 2.99 Å
S ×4 at 0.0930 0.5000 0.2101; neighbours 3 Y at 2.72–2.76 Å, 2 Ce at 3.05 Å
S ×4 at 0.4529 0.0000 0.0307; neighbours 3 Y at 2.73 Å, 2 Ce at 3.01 Å
S ×4 at 0.3506 0.0000 0.0940; neighbours 2 Y at 2.87 Å, 3 Ce at 2.91–2.95 Å
S ×4 at 0.1684 0.0000 0.1496; neighbours 3 Y at 2.65–2.74 Å, 1 Ce at 2.90 Å
S ×4 at 0.0079 0.0000 0.2410; neighbours 4 Y at 2.71–2.74 Å
S ×4 at 0.2548 0.0000 0.1195; neighbours 4 Y at 2.65–2.84 Å
Volume 871.9 Å³ per formula unit, formation energy -2.459 eV/atom

---

### Re
Space group Fm-3m (No. 225), 4 atoms in the conventional cell
Cell: a = 3.887 Å
Re ×4 at 0.0000 0.0000 0.0000; neighbours 12 Re at 2.75 Å
Volume 14.7 Å³ per formula unit, formation energy 0.076 eV/atom
Same arrangement of atoms: Rb, Tb, Sc, Ba

---

### AlH9SiC3PNCl6
Space group P2_1/c (No. 14), 176 atoms in the conventional cell
Cell: a = 15.347 Å, b = 12.395 Å, c = 16.072 Å, β = 116.30 °
Al ×4 at 0.6187 0.0875 0.3813; neighbours 1 N at 1.92 Å, 3 Cl at 2.13 Å
Al ×4 at 0.1334 0.0925 0.8684; neighbours 1 N at 1.93 Å, 3 Cl at 2.13 Å
Si ×4 at 0.8453 0.1567 0.4809; neighbours 1 N at 1.83 Å, 3 C at 1.85 Å
Si ×4 at 0.2187 0.1559 0.0861; neighbours 1 N at 1.84 Å, 3 C at 1.85 Å
P ×4 at 0.7494 0.0586 0.5859; neighbours 1 N at 1.57 Å, 3 Cl at 1.97–1.98 Å
P ×4 at 0.3417 0.0581 0.0089; neighbours 1 N at 1.57 Å, 3 Cl at 1.97 Å
H ×4 at 0.0053 0.2143 0.5834; neighbours 1 C at 1.09 Å
H ×4 at 0.9419 0.2012 0.6505; neighbours 1 C at 1.09 Å
H ×4 at 0.9894 0.0854 0.6202; neighbours 1 C at 1.09 Å
H ×4 at 0.7445 0.3055 0.3776; neighbours 1 C at 1.09 Å
H ×4 at 0.7912 0.3376 0.4976; neighbours 1 C at 1.09 Å
H ×4 at 0.8684 0.3399 0.4430; neighbours 1 C at 1.09 Å
H ×4 at 0.8154 0.0614 0.3335; neighbours 1 C at 1.09 Å
H ×4 at 0.9318 0.1199 0.3883; neighbours 1 C at 1.09 Å
H ×4 at 0.9071 0.9993 0.4327; neighbours 1 C at 1.09 Å
H ×4 at 0.3954 0.1840 0.1950; neighbours 1 C at 1.09 Å
H ×4 at 0.3162 0.2003 0.2457; neighbours 1 C at 1.09 Å
H ×4 at 0.3484 0.0693 0.2272; neighbours 1 C at 1.09 Å
H ×4 at 0.1438 0.0032 0.1280; neighbours 1 C at 1.09 Å
H ×4 at 0.1023 0.1281 0.1488; neighbours 1 C at 1.09 Å
H ×4 at 0.0539 0.0760 0.0349; neighbours 1 C at 1.09 Å
H ×4 at 0.1249 0.3120 0.9899; neighbours 1 C at 1.09 Å
H ×4 at 0.1893 0.3429 0.1098; neighbours 1 C at 1.09 Å
H ×4 at 0.2524 0.3344 0.0414; neighbours 1 C at 1.09 Å
C ×4 at 0.9539 0.1629 0.5954; neighbours 3 H at 1.09 Å, 1 Si at 1.86 Å
C ×4 at 0.8069 0.2978 0.4451; neighbours 3 H at 1.09 Å, 1 Si at 1.85 Å
C ×4 at 0.8766 0.0767 0.4007; neighbours 3 H at 1.09 Å, 1 Si at 1.85 Å
C ×4 at 0.3311 0.1500 0.1976; neighbours 3 H at 1.09 Å, 1 Si at 1.86 Å
C ×4 at 0.1200 0.0837 0.0996; neighbours 3 H at 1.09 Å, 1 Si at 1.85 Å
C ×4 at 0.1928 0.2996 0.0521; neighbours 3 H at 1.09 Å, 1 Si at 1.85 Å
N ×4 at 0.7433 0.0876 0.4885; neighbours 1 P at 1.57 Å, 1 Si at 1.83 Å, 1 Al at 1.92 Å
N ×4 at 0.2362 0.0879 0.9931; neighbours 1 P at 1.57 Å, 1 Si at 1.84 Å, 1 Al at 1.93 Å
Cl ×4 at 0.5600 0.9292 0.3480; neighbours 1 Al at 2.13 Å
Cl ×4 at 0.6298 0.1519 0.2637; neighbours 1 Al at 2.13 Å
Cl ×4 at 0.5311 0.1910 0.4188; neighbours 1 Al at 2.13 Å
Cl ×4 at 0.6363 0.9775 0.5790; neighbours 1 P at 1.97 Å
Cl ×4 at 0.7584 0.1855 0.6645; neighbours 1 P at 1.98 Å
Cl ×4 at 0.8615 0.9682 0.6640; neighbours 1 P at 1.97 Å
Cl ×4 at 0.0064 0.1666 0.8638; neighbours 1 Al at 2.13 Å
Cl ×4 at 0.0991 0.9319 0.8179; neighbours 1 Al at 2.13 Å
Cl ×4 at 0.1872 0.1897 0.7920; neighbours 1 Al at 2.13 Å
Cl ×4 at 0.4140 0.9614 0.1144; neighbours 1 P at 1.97 Å
Cl ×4 at 0.4276 0.1844 0.0312; neighbours 1 P at 1.97 Å
Cl ×4 at 0.3459 0.9828 0.9027; neighbours 1 P at 1.97 Å
Volume 342.6 Å³ per formula unit, formation energy -0.672 eV/atom

---

### GdH9P2O11
Space group P2_1/c (No. 14), 92 atoms in the conventional cell
Cell: a = 6.547 Å, b = 11.449 Å, c = 13.109 Å, β = 117.79 °
Gd ×4 at 0.4203 0.5870 0.1651; neighbours 8 O at 2.29–2.58 Å
P ×4 at 0.1025 0.5459 0.8560; neighbours 4 O at 1.50–1.62 Å
P ×4 at 0.6795 0.6291 0.6592; neighbours 4 O at 1.49–1.61 Å
H ×4 at 0.6911 0.6209 0.4203; neighbours 1 O at 0.97 Å
H ×4 at 0.9977 0.6478 0.3681; neighbours 1 O at 0.97 Å
H ×4 at 0.7586 0.0142 0.0733; neighbours 1 O at 1.01 Å
H ×4 at 0.7719 0.2118 0.0591; neighbours 1 O at 0.97 Å
H ×4 at 0.1910 0.1120 0.4994; neighbours 1 O at 0.98 Å
H ×4 at 0.2941 0.6583 0.6872; neighbours 1 O at 0.97 Å
H ×4 at 0.1238 0.7367 0.7093; neighbours 1 O at 0.96 Å
H ×4 at 0.3229 0.2463 0.1254; neighbours 1 O at 0.98 Å
H ×4 at 0.4553 0.3669 0.0446; neighbours 1 O at 0.98 Å
O ×4 at 0.3130 0.3355 0.6444; neighbours 2 H at 0.97 Å, 1 Gd at 2.45 Å
O ×4 at 0.0712 0.3571 0.2307; neighbours 2 P at 1.61 Å
O ×4 at 0.7256 0.9276 0.0632; neighbours 1 H at 1.01 Å, 1 P at 1.56 Å
O ×4 at 0.5349 0.5508 0.6912; neighbours 1 P at 1.50 Å, 1 Gd at 2.37 Å
O ×4 at 0.2298 0.7636 0.1772; neighbours 2 H at 0.96 Å, 1 Gd at 2.42 Å
O ×4 at 0.5955 0.7496 0.1234; neighbours 1 P at 1.49 Å, 1 Gd at 2.38 Å
O ×4 at 0.3393 0.1169 0.5697; neighbours 2 H at 0.98 Å, 1 Gd at 2.58 Å
O ×4 at 0.8371 0.1422 0.1050; neighbours 2 H at 0.97 Å
O ×4 at 0.9570 0.0438 0.3771; neighbours 1 P at 1.51 Å, 1 Gd at 2.32 Å
O ×4 at 0.2571 0.8848 0.4636; neighbours 1 P at 1.52 Å, 1 Gd at 2.36 Å
O ×4 at 0.7648 0.5029 0.2018; neighbours 1 P at 1.50 Å, 1 Gd at 2.29 Å
Volume 217.3 Å³ per formula unit, formation energy -1.907 eV/atom

---

### LiVF6
Space group C2/m (No. 12), 16 atoms in the conventional cell
Cell: a = 8.866 Å, b = 5.316 Å, c = 5.096 Å, β = 124.92 °
Li ×2 at 0.5000 0.0000 0.5000; neighbours 6 F at 1.98–2.01 Å
V ×2 at 0.5000 0.5000 0.0000; neighbours 6 F at 1.77 Å
F ×8 at 0.4502 0.2634 0.7167; neighbours 1 V at 1.77 Å, 1 Li at 1.98 Å
F ×4 at 0.7331 0.5000 0.1318; neighbours 1 V at 1.77 Å, 1 Li at 2.01 Å
Volume 98.5 Å³ per formula unit, formation energy -2.791 eV/atom

---

### ZnCuO2
Space group P-1 (No. 2), 16 atoms in the conventional cell
Cell: a = 2.849 Å, b = 8.110 Å, c = 8.250 Å, α = 89.01 °, β = 80.11 °, γ = 79.93 °
Zn ×2 at 0.0819 0.5864 0.2524; neighbours 5 O at 1.96–2.13 Å
Zn ×2 at 0.6910 0.2272 0.3924; neighbours 4 O at 1.91–2.01 Å
Cu ×2 at 0.6834 0.7047 0.9282; neighbours 4 O at 1.88–2.09 Å
Cu ×2 at 0.8982 0.9091 0.2944; neighbours 5 O at 1.97–2.19 Å
O ×2 at 0.9110 0.2512 0.9262; neighbours 3 Cu at 1.88–2.19 Å, 1 Zn at 1.96 Å
O ×2 at 0.6869 0.9211 0.7046; neighbours 2 Cu at 1.97 Å, 2 Zn at 2.01 Å
O ×2 at 0.3142 0.5974 0.7717; neighbours 3 Zn at 1.95–2.05 Å, 2 Cu at 2.09 Å
O ×2 at 0.4426 0.7407 0.3746; neighbours 3 Zn at 1.91–2.13 Å, 2 Cu at 2.07 Å
Volume 46.2 Å³ per formula unit, formation energy -1.112 eV/atom

---

### KBa4AuC4O4
Space group C2/m (No. 12), 28 atoms in the conventional cell
Cell: a = 14.482 Å, b = 6.117 Å, c = 6.344 Å, β = 104.62 °
K ×2 at 0.0000 0.5000 0.0000; neighbours 4 O at 2.42 Å, 4 C at 3.41 Å
Ba ×4 at 0.8761 0.0000 0.9465; neighbours 4 O at 2.76–2.93 Å, 4 C at 2.97–3.09 Å
Ba ×4 at 0.8742 0.5000 0.4320; neighbours 4 O at 2.80 Å, 4 C at 3.05–3.21 Å
Au ×2 at 0.5000 0.5000 0.5000; neighbours 4 O at 1.99 Å
C ×8 at 0.7357 0.1032 0.2283; neighbours 1 C at 1.26 Å, 4 Ba at 2.97–3.21 Å, 1 K at 3.41 Å
O ×8 at 0.5017 0.7296 0.7235; neighbours 1 Au at 1.99 Å, 1 K at 2.42 Å, 4 Ba at 2.76–2.93 Å
Volume 271.9 Å³ per formula unit, formation energy -1.170 eV/atom

---

### MgFe6O11F
Space group P1 (No. 1), 19 atoms in the conventional cell
Cell: a = 4.977 Å, b = 5.496 Å, c = 7.283 Å, α = 82.43 °, β = 89.75 °, γ = 88.67 °
Mg ×1 at 0.9983 0.3435 0.1636; neighbours 5 O at 1.95–2.03 Å, 1 F at 2.04 Å
Fe ×1 at 0.5294 0.1614 0.3369; neighbours 5 O at 1.80–2.01 Å, 1 F at 2.27 Å
Fe ×1 at 0.4869 0.4878 0.9969; neighbours 6 O at 1.80–2.18 Å
Fe ×1 at 0.5151 0.8190 0.6706; neighbours 6 O at 1.92–2.18 Å
Fe ×1 at 0.0328 0.7431 0.3668; neighbours 4 O at 1.85–2.06 Å, 1 F at 2.12 Å
Fe ×1 at 0.9847 0.3307 0.6808; neighbours 5 O at 1.90–2.12 Å, 1 F at 2.09 Å
Fe ×1 at 0.9683 0.9452 0.9804; neighbours 5 O at 1.78–1.95 Å
O ×1 at 0.8316 0.6423 0.5789; neighbours 3 Fe at 1.87–1.99 Å
O ×1 at 0.8473 0.0019 0.2269; neighbours 3 Fe at 1.87–2.01 Å, 1 Mg at 2.03 Å
O ×1 at 0.8347 0.2729 0.9222; neighbours 3 Fe at 1.90–2.18 Å, 1 Mg at 2.03 Å
O ×1 at 0.6593 0.7729 0.9169; neighbours 3 Fe at 1.83–1.92 Å
O ×1 at 0.6470 0.4664 0.2369; neighbours 2 Fe at 1.84–1.91 Å, 1 Mg at 1.96 Å
O ×1 at 0.6825 0.1459 0.5624; neighbours 3 Fe at 1.80–2.09 Å
O ×1 at 0.3450 0.8854 0.4312; neighbours 3 Fe at 1.84–1.93 Å
O ×1 at 0.3270 0.5022 0.7745; neighbours 3 Fe at 1.80–2.12 Å
O ×1 at 0.3450 0.1960 0.1089; neighbours 2 Fe at 1.85–1.89 Å, 1 Mg at 1.95 Å
O ×1 at 0.1599 0.9989 0.7728; neighbours 3 Fe at 1.78–2.18 Å
O ×1 at 0.1477 0.6780 0.1049; neighbours 3 Fe at 1.84–2.16 Å, 1 Mg at 1.99 Å
F ×1 at 0.1575 0.3686 0.4175; neighbours 1 Mg at 2.04 Å, 3 Fe at 2.09–2.27 Å
Volume 197.4 Å³ per formula unit, formation energy -1.635 eV/atom